Crystal structures (calculated, ±1.2 kcal/mol per atom)

### BaCaHf4O12
Space group Amm2 (No. 38), 36 atoms in the conventional cell
Cell: a = 8.355 Å, b = 8.517 Å, c = 7.794 Å
Ba ×2 at 0.0000 0.5000 0.0386; neighbours 10 O at 2.65–2.93 Å
Ca ×2 at 0.5000 0.5000 0.4572; neighbours 6 O at 2.33–2.50 Å
Hf ×8 at 0.2698 0.7258 0.7490; neighbours 6 O at 2.00–2.36 Å
O ×8 at 0.2240 0.2821 0.0015; neighbours 2 Hf at 2.01–2.02 Å, 1 Ba at 2.65 Å
O ×4 at 0.3101 0.5000 0.6961; neighbours 2 Hf at 2.00 Å, 1 Ca at 2.45 Å
O ×4 at 0.2463 0.5000 0.2863; neighbours 2 Hf at 2.36 Å, 1 Ca at 2.50 Å, 1 Ba at 2.82 Å
O ×4 at 0.5000 0.2891 0.2675; neighbours 2 Hf at 2.00 Å, 1 Ca at 2.33 Å
O ×4 at 0.0000 0.7242 0.7526; neighbours 2 Hf at 2.25 Å, 2 Ba at 2.88–2.93 Å
Volume 277.3 Å³ per formula unit, formation energy -1227 kcal/mol

### Co2As
Space group P-6m2 (No. 187), 3 atoms in the conventional cell
Cell: a = 3.904 Å, c = 2.752 Å
Co ×1 at 0.6667 0.3333 0.0000; neighbours 8 Co at 2.64–2.75 Å, 6 As at 2.64 Å
Co ×1 at 0.3333 0.6667 0.5000; neighbours 3 As at 2.25 Å, 8 Co at 2.64–2.75 Å
As ×1 at 0.0000 0.0000 0.5000; neighbours 9 Co at 2.25–2.64 Å, 2 As at 2.75 Å
Volume 36.3 Å³ per formula unit, formation energy 2 kcal/mol

### LiVP4O12
Space group P2_12_12_1 (No. 19), 72 atoms in the conventional cell
Cell: a = 8.989 Å, b = 9.342 Å, c = 10.121 Å
Li ×4 at 0.8583 0.2485 0.1751; neighbours 4 O at 1.79–2.11 Å
V ×4 at 0.4958 0.7642 0.2936; neighbours 6 O at 2.00–2.03 Å
P ×4 at 0.8024 0.9522 0.8873; neighbours 4 O at 1.48–1.57 Å
P ×4 at 0.0019 0.0173 0.5160; neighbours 4 O at 1.48–1.58 Å
P ×4 at 0.5050 0.0567 0.6160; neighbours 4 O at 1.46–1.62 Å
P ×4 at 0.2025 0.9632 0.8966; neighbours 4 O at 1.48–1.57 Å
O ×4 at 0.3505 0.3976 0.1327; neighbours 1 P at 1.48 Å, 1 V at 2.00 Å
O ×4 at 0.3495 0.0818 0.5379; neighbours 2 P at 1.56–1.62 Å
O ×4 at 0.4931 0.8832 0.1297; neighbours 1 P at 1.48 Å, 1 V at 2.00 Å
O ×4 at 0.3207 0.6474 0.2283; neighbours 1 P at 1.50 Å, 1 V at 2.03 Å, 1 Li at 2.11 Å
O ×4 at 0.5097 0.6393 0.4545; neighbours 1 P at 1.50 Å, 1 V at 2.01 Å
O ×4 at 0.8660 0.0540 0.4252; neighbours 2 P at 1.56 Å
O ×4 at 0.0327 0.5966 0.3729; neighbours 1 P at 1.46 Å, 1 Li at 1.79 Å
O ×4 at 0.8748 0.5586 0.0891; neighbours 2 P at 1.57–1.58 Å
O ×4 at 0.1207 0.3779 0.4913; neighbours 2 P at 1.57–1.62 Å
O ×4 at 0.1743 0.1198 0.8706; neighbours 1 P at 1.51 Å, 1 V at 2.03 Å, 1 Li at 2.11 Å
O ×4 at 0.0000 0.8458 0.2288; neighbours 1 P at 1.46 Å, 1 Li at 1.84 Å
O ×4 at 0.3557 0.1367 0.2952; neighbours 1 P at 1.48 Å, 1 V at 2.00 Å
Volume 212.5 Å³ per formula unit, formation energy -1034 kcal/mol

### RbK2AlF6
Space group Fm-3m (No. 225), 40 atoms in the conventional cell
Cell: a = 8.730 Å
K ×8 at 0.2500 0.2500 0.7500; neighbours 12 F at 3.11 Å
Rb ×4 at 0.0000 0.5000 0.0000; neighbours 6 F at 2.57 Å
Al ×4 at 0.5000 0.5000 0.0000; neighbours 6 F at 1.80 Å
F ×24 at 0.7061 0.5000 0.0000; neighbours 1 Al at 1.80 Å, 1 Rb at 2.57 Å, 4 K at 3.11 Å
Volume 166.3 Å³ per formula unit, formation energy -784 kcal/mol
Same arrangement of atoms: Cs2NaGaF6

### Mg2Cd
Space group Cmcm (No. 63), 12 atoms in the conventional cell
Cell: a = 3.177 Å, b = 15.894 Å, c = 5.154 Å
Mg ×4 at 0.0000 0.8840 0.7500; neighbours 4 Cd at 3.05–3.07 Å, 8 Mg at 3.17 Å
Mg ×4 at 0.0000 0.5566 0.7500; neighbours 2 Cd at 3.03 Å, 10 Mg at 3.14–3.18 Å
Cd ×4 at 0.5000 0.7186 0.7500; neighbours 6 Mg at 3.03–3.07 Å, 6 Cd at 3.18 Å
Volume 65.1 Å³ per formula unit, formation energy -2 kcal/mol

### TaSiGe
Space group P3_212 (No. 153), 9 atoms in the conventional cell
Cell: a = 4.856 Å, c = 6.650 Å
Ta ×3 at 0.0044 0.5022 0.5000; neighbours 5 Si at 2.63–2.83 Å, 5 Ge at 2.64–2.86 Å, 4 Ta at 3.26–3.31 Å
Si ×3 at 0.6779 0.8390 0.5000; neighbours 3 Ge at 2.60–2.72 Å, 5 Ta at 2.63–2.83 Å
Ge ×3 at 0.3239 0.1619 0.5000; neighbours 3 Si at 2.60–2.72 Å, 5 Ta at 2.64–2.86 Å
Volume 45.3 Å³ per formula unit, formation energy -26 kcal/mol
Same arrangement of atoms: NbSiGe

### K2PtBr6
Space group Fm-3m (No. 225), 36 atoms in the conventional cell
Cell: a = 10.179 Å
K ×8 at 0.7500 0.7500 0.2500; neighbours 12 Br at 3.60 Å
Pt ×4 at 0.0000 0.0000 0.5000; neighbours 6 Br at 2.46 Å
Br ×24 at 0.0000 0.5000 0.2416; neighbours 1 Pt at 2.46 Å, 4 K at 3.60 Å
Volume 263.7 Å³ per formula unit, formation energy -232 kcal/mol
Same arrangement of atoms: Mg2FeH6, Cs2TeBr6, Cs2SeCl6, Cs2ZrI6

### NdCo3Ga2
Space group P6/mmm (No. 191), 18 atoms in the conventional cell
Cell: a = 8.917 Å, c = 4.014 Å
Nd ×2 at 0.6667 0.3333 0.0000; neighbours 12 Co at 2.92–3.26 Å, 6 Ga at 3.19 Å, 2 Nd at 4.01 Å
Nd ×1 at 0.0000 0.0000 0.0000; neighbours 6 Co at 3.09 Å, 12 Ga at 3.34 Å, 2 Nd at 4.01 Å
Ga ×6 at 0.8271 0.6543 0.5000; neighbours 6 Co at 2.53 Å, 2 Ga at 2.67 Å, 4 Nd at 3.19–3.34 Å
Co ×6 at 0.0000 0.6540 0.0000; neighbours 5 Co at 2.43–3.09 Å, 4 Ga at 2.53 Å, 3 Nd at 2.92–3.09 Å
Co ×3 at 0.5000 0.0000 0.5000; neighbours 4 Co at 2.43 Å, 4 Ga at 2.53 Å, 4 Nd at 3.26 Å
Volume 92.1 Å³ per formula unit, formation energy -50 kcal/mol
Same arrangement of atoms: TbCo3Ga2

---

### Na6Y2Nb2Si5SO24
Space group P1 (No. 1), 120 atoms in the conventional cell
Cell: a = 9.022 Å, b = 9.052 Å, c = 22.391 Å, α = 89.10 °, β = 89.23 °, γ = 60.16 °
Na: neighbours 5 to 8 O at 2.21–3.05 Å
Y: neighbours 6 to 8 O at 2.10–2.85 Å
Nb: neighbours 6 O at 1.84–2.33 Å
Si: neighbours 4 O at 1.58–1.70 Å
S: neighbours 4 O at 1.45–1.49 Å
O: neighbours 0 to 1 Si at 1.58–1.70 Å, 0 to 2 Y at 2.10–2.85 Å, 0 to 3 Na at 2.21–3.05 Å, 0 to 1 Nb at 1.84–2.33 Å, 0 to 1 S at 1.45–1.49 Å
Volume 528.7 Å³ per formula unit, formation energy -2636 kcal/mol

### CaNi2O4
Space group C2/m (No. 12), 28 atoms in the conventional cell
Cell: a = 13.793 Å, b = 2.893 Å, c = 8.655 Å, β = 118.23 °
Ca ×4; neighbours 8 O at 2.24–3.02 Å
Ni ×4; neighbours 5 O at 1.86–1.97 Å
Ni ×4; neighbours 6 O at 1.86–1.99 Å
O ×4; neighbours 3 Ni at 1.86 Å, 1 Ca at 3.02 Å
O ×4; neighbours 3 Ni at 1.91–1.97 Å, 1 Ca at 2.40 Å
O ×4; neighbours 2 Ni at 1.97 Å, 4 Ca at 2.41–2.55 Å
O ×4; neighbours 3 Ni at 1.91–1.99 Å, 2 Ca at 2.24 Å
Volume 76.1 Å³ per formula unit, formation energy -253 kcal/mol

### CuGd2O4
Space group I4/mmm (No. 139), 14 atoms in the conventional cell
Cell: a = 3.874 Å, c = 11.700 Å
Gd ×4; neighbours 8 O at 2.27–2.60 Å
Cu ×2; neighbours 4 O at 1.94 Å
O ×4; neighbours 2 Cu at 1.94 Å, 4 Gd at 2.60 Å
O ×4; neighbours 4 Gd at 2.27 Å
Volume 87.8 Å³ per formula unit, formation energy -480 kcal/mol

### YbTbPt2
Space group Fm-3m (No. 225), 16 atoms in the conventional cell
Cell: a = 6.887 Å
Tb ×4; neighbours 8 Pt at 2.98 Å, 6 Yb at 3.44 Å
Yb ×4; neighbours 8 Pt at 2.98 Å, 6 Tb at 3.44 Å
Pt ×8; neighbours 4 Tb at 2.98 Å, 4 Yb at 2.98 Å
Volume 81.7 Å³ per formula unit, formation energy -96 kcal/mol